Crystal structures of Na5CuO4 (computed, from a machine-learned potential, ±7 meV/atom)

1) Pmmn, 139.4 Å³ per formula unit, energy above the lowest 20 meV/atom; a = 7.040 Å, b = 7.449 Å, c = 5.316 Å
   Na: 4 O at 2.26–2.41 Å
   Cu: 4 O at 1.89–1.92 Å
   O: 1 Cu at 1.89–1.92 Å, 5 Na at 2.26–2.41 Å

2) Pbca, 134.4 Å³ per formula unit, energy above the lowest 0 meV/atom; a = 5.906 Å, b = 17.481 Å, c = 10.415 Å
   Na: 4 to 5 O at 2.21–3.02 Å
   Cu: 4 O at 1.86–1.90 Å
   O: 1 Cu at 1.86–1.90 Å, 5 to 6 Na at 2.21–3.02 Å

3) Pbca, 138.2 Å³ per formula unit, energy above the lowest 14 meV/atom; a = 10.182 Å, b = 10.516 Å, c = 10.324 Å
   Na: 4 O at 2.24–2.44 Å
   Cu: 4 O at 1.88–1.95 Å
   O: 1 Cu at 1.88–1.95 Å, 5 Na at 2.24–2.44 Å

---

Crystal structures of Na5Fe2C2P2O14 (±4 kcal/mol)

1) P-1, 295.4 Å³ per formula unit, energy above the lowest 2.7 kcal/mol; a = 6.494 Å, b = 8.846 Å, c = 10.299 Å, α = 89.3 °, β = 89.9 °, γ = 87.1 °
   Na: 6 to 7 O at 2.24–3.04 Å
   Fe: 6 O at 1.92–2.24 Å
   P: 4 O at 1.50–1.55 Å
   C: 3 O at 1.26–1.30 Å
   O: 0 to 1 C at 1.26–1.30 Å, 1 to 4 Na at 2.24–3.04 Å, 0 to 1 Fe at 1.92–2.24 Å, 0 to 1 P at 1.50–1.55 Å
2) P2_1, 296.5 Å³ per formula unit, energy above the lowest 1.7 kcal/mol; a = 8.892 Å, b = 6.500 Å, c = 10.261 Å, β = 91.0 °
   Na: 6 to 7 O at 2.24–2.83 Å
   Fe: 6 O at 1.93–2.24 Å
   P: 4 O at 1.52–1.55 Å
   C: 3 O at 1.25–1.30 Å
   O: 0 to 1 C at 1.25–1.30 Å, 1 to 4 Na at 2.24–2.83 Å, 0 to 1 Fe at 1.93–2.24 Å, 0 to 1 P at 1.52–1.55 Å
3) P-1, 295.8 Å³ per formula unit, energy above the lowest 0.0 kcal/mol; a = 8.298 Å, b = 8.303 Å, c = 8.847 Å, α = 87.7 °, β = 88.1 °, γ = 76.3 °
   Na: 6 to 7 O at 2.23–2.84 Å
   Fe: 6 O at 1.94–2.20 Å
   P: 4 O at 1.52–1.55 Å
   C: 3 O at 1.25–1.30 Å
   O: 0 to 1 C at 1.25–1.30 Å, 1 to 4 Na at 2.23–2.84 Å, 0 to 1 Fe at 1.94–2.20 Å, 0 to 1 P at 1.52–1.55 Å
4) P1, 295.6 Å³ per formula unit, energy above the lowest 5.3 kcal/mol; a = 5.138 Å, b = 10.624 Å, c = 11.345 Å, α = 107.3 °, β = 90.6 °, γ = 90.0 °
   Na: 6 to 7 O at 2.22–2.87 Å
   Fe: 6 O at 1.91–2.27 Å
   P: 4 O at 1.51–1.56 Å
   C: 3 O at 1.24–1.31 Å
   O: 0 to 1 C at 1.24–1.31 Å, 1 to 4 Na at 2.22–2.87 Å, 0 to 1 Fe at 1.91–2.27 Å, 0 to 1 P at 1.51–1.56 Å
5) P-1, 295.3 Å³ per formula unit, energy above the lowest 0.4 kcal/mol; a = 8.282 Å, b = 8.329 Å, c = 10.205 Å, α = 105.7 °, β = 110.7 °, γ = 103.5 °
   Na: 7 O at 2.25–3.02 Å
   Fe: 6 O at 1.91–2.21 Å
   P: 4 O at 1.52–1.56 Å
   C: 3 O at 1.25–1.30 Å
   O: 0 to 1 C at 1.25–1.30 Å, 1 to 4 Na at 2.25–3.02 Å, 0 to 1 Fe at 1.91–2.21 Å, 0 to 1 P at 1.52–1.56 Å
6) P1, 293.2 Å³ per formula unit, energy above the lowest 3.8 kcal/mol; a = 5.125 Å, b = 6.501 Å, c = 8.827 Å, α = 85.5 °, β = 89.7 °, γ = 89.6 °
   Na: 6 to 7 O at 2.19–2.83 Å
   Fe: 6 O at 1.94–2.26 Å
   P: 4 O at 1.53–1.56 Å
   C: 3 O at 1.26–1.30 Å
   O: 0 to 1 C at 1.26–1.30 Å, 1 to 4 Na at 2.19–2.83 Å, 0 to 1 Fe at 1.94–2.26 Å, 0 to 1 P at 1.53–1.56 Å

---

Crystal structures of Na5Fe3F14 (±14 kJ/mol)

A) P4_2/mnm, 287.2 Å³ per formula unit, relative energy 54.2 kJ/mol; a = 7.589 Å, c = 9.975 Å
   Na: 6 to 8 F at 2.28–2.90 Å
   Fe: 6 F at 1.89–1.92 Å
   F: 1 to 2 Fe at 1.89–1.92 Å, 0 to 4 Na at 2.28–2.90 Å

B) P2_1/c, 276.0 Å³ per formula unit, relative energy 0.0 kJ/mol; a = 7.357 Å, b = 7.262 Å, c = 12.581 Å, β = 124.8 °
   Na: 6 to 8 F at 2.23–2.92 Å
   Fe: 6 F at 1.88–1.97 Å
   F: 1 to 2 Fe at 1.88–1.97 Å, 1 to 3 Na at 2.23–2.92 Å

---

Crystal structures of Na5H7Se4O18 (±20 kJ/mol)

1) P1, 398.3 Å³ per formula unit, energy above the lowest 79.2 kJ/mol
   Na: 6 O at 2.25–2.90 Å
   H: 1 O at 0.97–1.07 Å
   Se: 4 O at 1.59–1.75 Å
   O: 0 to 1 Se at 1.59–1.75 Å, 1 to 3 Na at 2.25–2.90 Å, 0 to 2 H at 0.97–1.07 Å
2) Cc, 403.4 Å³ per formula unit, energy above the lowest 2.7 kJ/mol
   Na: 6 O at 2.30–2.58 Å
   H: 1 O at 0.97–1.05 Å
   Se: 4 O at 1.61–1.72 Å
   O: 0 to 2 H at 0.97–1.05 Å, 0 to 1 Se at 1.61–1.72 Å, 1 to 2 Na at 2.30–2.58 Å
3) P1, 394.9 Å³ per formula unit, energy above the lowest 0.0 kJ/mol
   Na: 6 to 7 O at 2.26–2.87 Å
   H: 1 O at 0.97–1.04 Å
   Se: 4 O at 1.61–1.73 Å
   O: 0 to 1 Se at 1.61–1.73 Å, 1 to 3 Na at 2.26–2.87 Å, 0 to 2 H at 0.97–1.04 Å
4) P1, 468.6 Å³ per formula unit, energy above the lowest 1500.5 kJ/mol
   Na: 5 to 6 O at 2.22–2.88 Å, 0 to 2 H at 2.38–2.40 Å
   H: 0 to 1 Na at 2.38–2.40 Å, 0 to 1 O at 0.98–0.99 Å
   Se: 2 to 4 O at 1.60–1.90 Å
   O: 0 to 2 O at 1.31–1.47 Å, 0 to 3 Na at 2.22–2.88 Å, 0 to 1 Se at 1.60–1.90 Å, 0 to 1 H at 0.98–0.99 Å